## Crystal structures (calculated, machine-learned potential, ±6 kJ/mol per atom)

SrH4Cl2O2
Space group C2/c (No. 15), 36 atoms in the conventional cell
Cell: a = 11.723 Å, b = 6.359 Å, c = 6.612 Å, β = 106.29 °
Sr ×4 at 0.5000 0.7584 0.2500
H ×8 at 0.8781 0.6942 0.1170
H ×8 at 0.8105 0.5437 0.9418
Cl ×8 at 0.8538 0.0922 0.8436
O ×8 at 0.8904 0.5812 0.0245
Volume 118.3 Å³ per formula unit, formation energy -1505 kJ/mol

SrHClO
Space group P6_3mc (No. 186), 8 atoms in the conventional cell
Cell: a = 4.132 Å, c = 9.844 Å
Sr ×2 at 0.3333 0.6667 0.6967
H ×2 at 0.0000 0.0000 0.3614
Cl ×2 at 0.6667 0.3333 0.5099
O ×2 at 0.0000 0.0000 0.7635
Volume 72.8 Å³ per formula unit, formation energy -933 kJ/mol

TbH2ClO2
Space group P2_1/m (No. 11), 12 atoms in the conventional cell
Cell: a = 6.101 Å, b = 3.702 Å, c = 6.636 Å, β = 110.93 °
Tb ×2 at 0.8013 0.2500 0.6259
H ×2 at 0.6160 0.7500 0.2751
H ×2 at 0.1815 0.7500 0.8067
Cl ×2 at 0.7441 0.7500 0.9363
O ×2 at 0.6014 0.7500 0.4151
O ×2 at 0.0638 0.7500 0.6634
Volume 70.0 Å³ per formula unit, formation energy -1356 kJ/mol

H12TeCl4O6
Space group P2_12_12_1 (No. 19), 92 atoms in the conventional cell
Cell: a = 7.020 Å, b = 8.482 Å, c = 18.082 Å
Te ×4 at 0.7336 0.4059 0.4446
H ×4 at 0.7261 0.6837 0.4854
H ×4 at 0.7379 0.9022 0.5422
H ×4 at 0.5445 0.8240 0.5584
H ×4 at 0.7610 0.2789 0.7688
H ×4 at 0.7763 0.2561 0.8538
H ×4 at 0.7615 0.7581 0.6458
H ×4 at 0.9362 0.7191 0.6961
H ×4 at 0.5455 0.9143 0.7999
H ×4 at 0.7366 0.8485 0.7552
H ×4 at 0.7364 0.0282 0.7975
H ×4 at 0.2767 0.0250 0.7928
H ×4 at 0.2734 0.8854 0.8473
Cl ×4 at 0.9561 0.4285 0.5557
Cl ×4 at 0.4622 0.4663 0.5307
Cl ×4 at 0.0015 0.4071 0.3564
Cl ×4 at 0.5122 0.4357 0.3413
O ×4 at 0.7706 0.6307 0.4392
O ×4 at 0.6804 0.8021 0.5556
O ×4 at 0.8037 0.2045 0.8068
O ×4 at 0.7971 0.7268 0.6962
O ×4 at 0.6895 0.9159 0.7980
O ×4 at 0.3222 0.9165 0.7993
Volume 269.2 Å³ per formula unit, formation energy -2309 kJ/mol

TmH2ClO2
Space group Pnma (No. 62), 24 atoms in the conventional cell
Cell: a = 12.564 Å, b = 3.538 Å, c = 6.195 Å
Tm ×4 at 0.0548 0.7500 0.7502
H ×4 at 0.1531 0.2500 0.0477
H ×4 at 0.8828 0.2500 0.6908
Cl ×4 at 0.2130 0.2500 0.6122
O ×4 at 0.0801 0.2500 0.9982
O ×4 at 0.9538 0.2500 0.6302
Volume 68.8 Å³ per formula unit, formation energy -1361 kJ/mol

TmH2ClO2
Space group P2_1/m (No. 11), 12 atoms in the conventional cell
Cell: a = 6.179 Å, b = 3.540 Å, c = 6.542 Å, β = 105.46 °
Tm ×2 at 0.2814 0.7500 0.1100
H ×2 at 0.1251 0.2500 0.7671
H ×2 at 0.6349 0.2500 0.3051
Cl ×2 at 0.2289 0.2500 0.4246
O ×2 at 0.1048 0.2500 0.9086
O ×2 at 0.5436 0.2500 0.1599
Volume 69.0 Å³ per formula unit, formation energy -1360 kJ/mol

UH14Cl3O7
Space group P-1 (No. 2), 50 atoms in the conventional cell
Cell: a = 7.870 Å, b = 8.179 Å, c = 9.191 Å, α = 69.85 °, β = 73.37 °, γ = 81.37 °
U ×2 at 0.7838 0.8168 0.1750
H ×2 at 0.0007 0.8452 0.4117
H ×2 at 0.8762 0.0153 0.3787
H ×2 at 0.0888 0.5387 0.2737
H ×2 at 0.9132 0.4705 0.3935
H ×2 at 0.7344 0.8245 0.8454
H ×2 at 0.8760 0.9594 0.8061
H ×2 at 0.3842 0.8693 0.1505
H ×2 at 0.4367 0.6770 0.1501
H ×2 at 0.5211 0.1336 0.2651
H ×2 at 0.4429 0.9582 0.3830
H ×2 at 0.6460 0.6356 0.5516
H ×2 at 0.4884 0.6558 0.4768
H ×2 at 0.7892 0.4235 0.1937
H ×2 at 0.7365 0.5225 0.0336
Cl ×2 at 0.8530 0.1812 0.0143
Cl ×2 at 0.2139 0.7751 0.5393
Cl ×2 at 0.6568 0.6131 0.7910
O ×2 at 0.9356 0.9214 0.3356
O ×2 at 0.9720 0.5776 0.3269
O ×2 at 0.7655 0.9126 0.8815
O ×2 at 0.4778 0.7773 0.1606
O ×2 at 0.5498 0.0093 0.3064
O ×2 at 0.6176 0.6459 0.4521
O ×2 at 0.7747 0.5386 0.1190
Volume 265.7 Å³ per formula unit, formation energy -3191 kJ/mol

YH12Cl3O6
Space group P2/c (No. 13), 44 atoms in the conventional cell
Cell: a = 7.793 Å, b = 6.451 Å, c = 11.926 Å, β = 127.06 °
Y ×2 at 0.0000 0.8451 0.7500
H ×4 at 0.2449 0.9065 0.6352
H ×4 at 0.3239 0.0846 0.7422
H ×4 at 0.1998 0.5310 0.6813
H ×4 at 0.9692 0.4515 0.6133
H ×4 at 0.4628 0.7487 0.9558
H ×4 at 0.3678 0.3373 0.5281
Cl ×2 at 0.5000 0.3724 0.7500
Cl ×4 at 0.7997 0.1618 0.5590
O ×4 at 0.2622 0.9464 0.7204
O ×4 at 0.0553 0.5776 0.6433
O ×4 at 0.3300 0.6971 0.9363
Volume 239.2 Å³ per formula unit, formation energy -3076 kJ/mol